# Crystal structures (calculated, machine-learned potential, ±0.03 eV per atom)

LiFeNbO4
Space group C2 (No. 5), 56 atoms in the conventional cell
Cell: a = 10.592 Å, b = 6.021 Å, c = 10.599 Å, β = 109.22 °
Li ×4 at 0.3024 0.7498 0.9474; neighbours 4 O at 1.99–2.09 Å
Li ×4 at 0.3013 0.2490 0.4492; neighbours 4 O at 2.00–2.08 Å
Nb ×4 at 0.2504 0.7109 0.2489; neighbours 6 O at 1.91–2.17 Å
Nb ×2 at 0.5000 0.7888 0.5000; neighbours 6 O at 1.91–2.18 Å
Nb ×2 at 0.5000 0.2860 0.0000; neighbours 6 O at 1.91–2.15 Å
Fe ×4 at 0.5050 0.0017 0.7516; neighbours 6 O at 2.01–2.25 Å
Fe ×4 at 0.5015 0.5003 0.2548; neighbours 6 O at 2.01–2.21 Å
O ×4 at 0.3712 0.7606 0.1473; neighbours 1 Nb at 1.95 Å, 1 Li at 2.00 Å, 2 Fe at 2.01–2.15 Å
O ×4 at 0.3722 0.2384 0.6486; neighbours 1 Nb at 1.96 Å, 1 Li at 2.00 Å, 2 Fe at 2.05–2.10 Å
O ×4 at 0.6016 0.7417 0.3790; neighbours 1 Nb at 1.95 Å, 1 Li at 2.00 Å, 2 Fe at 2.01–2.15 Å
O ×4 at 0.6033 0.2631 0.8778; neighbours 1 Nb at 1.96 Å, 1 Li at 1.99 Å, 2 Fe at 2.05–2.11 Å
O ×4 at 0.3744 0.5274 0.3790; neighbours 2 Nb at 1.91–2.18 Å, 1 Li at 2.08 Å, 1 Fe at 2.18 Å
O ×4 at 0.3750 0.0297 0.8811; neighbours 2 Nb at 1.91–2.15 Å, 1 Li at 2.07 Å, 1 Fe at 2.25 Å
O ×4 at 0.3687 0.9706 0.3763; neighbours 2 Nb at 1.91–2.17 Å, 1 Li at 2.07 Å, 1 Fe at 2.20 Å
O ×4 at 0.3719 0.4698 0.8741; neighbours 2 Nb at 1.91–2.17 Å, 1 Li at 2.09 Å, 1 Fe at 2.21 Å
Volume 79.8 Å³ per formula unit, formation energy -16.27 eV per formula unit

---

Li3Fe4NbO8
Space group C2/m (No. 12), 32 atoms in the conventional cell
Cell: a = 10.253 Å, b = 6.084 Å, c = 6.085 Å, β = 126.21 °
Li ×4 at 0.2500 0.2500 0.5000; neighbours 6 O at 2.01–2.25 Å
Li ×2 at 0.0000 0.0000 0.0000; neighbours 6 O at 2.15–2.28 Å
Nb ×2 at 0.5000 0.0000 0.5000; neighbours 6 O at 1.99–2.02 Å
Fe ×2 at 0.5000 0.5000 0.5000; neighbours 6 O at 2.07–2.16 Å
Fe ×4 at 0.2500 0.7500 0.0000; neighbours 6 O at 2.06–2.16 Å
Fe ×2 at 0.5000 0.0000 0.0000; neighbours 6 O at 2.07–2.16 Å
O ×4 at 0.2596 0.0000 0.2624; neighbours 1 Nb at 1.99 Å, 3 Li at 2.14 Å, 2 Fe at 2.16 Å
O ×8 at 0.9923 0.2648 0.7275; neighbours 2 Li at 2.01–2.28 Å, 1 Nb at 2.02 Å, 3 Fe at 2.14–2.16 Å
O ×4 at 0.2500 0.5000 0.2272; neighbours 4 Fe at 2.06–2.07 Å, 2 Li at 2.25 Å
Volume 153.1 Å³ per formula unit, formation energy -31.94 eV per formula unit

---

Li4Fe3Sn3Nb2O16
Space group Cm (No. 8), 56 atoms in the conventional cell
Cell: a = 10.602 Å, b = 6.057 Å, c = 9.745 Å, β = 90.14 °
Li ×2 at 0.3262 0.0000 0.0968; neighbours 4 O at 1.94–2.01 Å
Li ×2 at 0.0070 0.0000 0.0164; neighbours 4 O at 1.79–2.07 Å
Li ×2 at 0.0036 0.0000 0.5044; neighbours 4 O at 1.79–2.04 Å
Li ×2 at 0.1706 0.5000 0.5948; neighbours 4 O at 2.00–2.05 Å
Nb ×2 at 0.3244 0.0000 0.5040; neighbours 6 O at 1.82–2.29 Å
Nb ×2 at 0.1492 0.5000 0.0225; neighbours 6 O at 1.84–2.35 Å
Fe ×2 at 0.1728 0.0000 0.7863; neighbours 6 O at 2.05–2.16 Å
Fe ×4 at 0.0828 0.2564 0.2865; neighbours 6 O at 1.98–2.23 Å
Sn ×4 at 0.4172 0.7523 0.7863; neighbours 6 O at 2.01–2.13 Å
Sn ×2 at 0.3284 0.5000 0.2851; neighbours 6 O at 1.99–2.12 Å
O ×4 at 0.4074 0.7504 0.4114; neighbours 1 Nb at 1.97 Å, 1 Li at 2.04 Å, 1 Sn at 2.12 Å, 1 Fe at 2.23 Å
O ×2 at 0.4868 0.0000 0.6598; neighbours 1 Li at 2.05 Å, 2 Sn at 2.08 Å, 1 Nb at 2.29 Å
O ×2 at 0.3409 0.0000 0.8980; neighbours 1 Li at 1.94 Å, 2 Sn at 2.02 Å, 1 Fe at 2.09 Å
O ×2 at 0.0016 0.0000 0.6881; neighbours 1 Li at 1.79 Å, 2 Sn at 2.01 Å, 1 Fe at 2.05 Å
O ×2 at 0.4990 0.5000 0.2000; neighbours 1 Li at 1.79 Å, 2 Fe at 1.98 Å, 1 Sn at 1.99 Å
O ×4 at 0.2674 0.7776 0.6537; neighbours 1 Sn at 2.05 Å, 1 Li at 2.05 Å, 1 Nb at 2.08 Å, 1 Fe at 2.12 Å
O ×2 at 0.3416 0.5000 0.9035; neighbours 1 Li at 2.07 Å, 2 Sn at 2.07 Å, 1 Nb at 2.35 Å
O ×2 at 0.1712 0.0000 0.4188; neighbours 1 Nb at 1.82 Å, 1 Li at 1.96 Å, 2 Fe at 2.22 Å
O ×4 at 0.2439 0.2838 0.1465; neighbours 1 Li at 1.99 Å, 1 Nb at 2.04 Å, 1 Sn at 2.08 Å, 1 Fe at 2.19 Å
O ×2 at 0.1654 0.5000 0.3900; neighbours 2 Fe at 1.99 Å, 1 Li at 2.00 Å, 1 Sn at 2.01 Å
O ×4 at 0.0841 0.2537 0.9079; neighbours 1 Nb at 1.99 Å, 1 Li at 2.04 Å, 1 Sn at 2.13 Å, 1 Fe at 2.16 Å
O ×2 at 0.0118 0.5000 0.1383; neighbours 1 Nb at 1.84 Å, 1 Li at 2.01 Å, 2 Fe at 2.20 Å
Volume 312.9 Å³ per formula unit, formation energy -60.43 eV per formula unit